TiMnIr2 polymorphs (computed, machine-learned potential, ±3 kJ/mol)

a) Cmmm, 57.2 Å³ per formula unit, energy above the lowest 20.4 kJ/mol; a = 5.797 Å, b = 6.704 Å, c = 2.946 Å
   Ti (0.500, 0.000, 0.000): 8 Ir at 2.66 Å, 4 Mn at 2.90–3.35 Å, 2 Ti at 2.95 Å
   Mn (0.000, 0.000, 0.000): 8 Ir at 2.66 Å, 4 Ti at 2.90–3.35 Å, 2 Mn at 2.95 Å
   Ir (0.250, 0.250, 0.500): 4 Mn at 2.66 Å, 4 Ti at 2.66 Å, 6 Ir at 2.90–3.35 Å
b) Fm-3m, 57.6 Å³ per formula unit, energy above the lowest 0.0 kJ/mol; a = 6.131 Å
   Ti (0.000, 0.000, 0.000): 8 Ir at 2.65 Å, 6 Mn at 3.07 Å
   Mn (0.000, 0.000, 0.500): 8 Ir at 2.65 Å, 6 Ti at 3.07 Å
   Ir (0.750, 0.750, 0.250): 4 Mn at 2.65 Å, 4 Ti at 2.65 Å, 6 Ir at 3.07 Å

TiMo polymorphs (±1.3 kJ/mol)

1) P2_1/m, 31.9 Å³ per formula unit, relative energy 0.0 kJ/mol
   Ti: 8 Mo at 2.67–3.33 Å, 6 Ti at 2.81–3.08 Å
   Mo: 8 Ti at 2.67–3.33 Å, 6 Mo at 2.68–3.21 Å
2) Cmmm, 31.7 Å³ per formula unit, relative energy 3.3 kJ/mol
   Ti: 8 Mo at 2.68–3.16 Å, 6 Ti at 2.80–3.17 Å
   Mo: 8 Ti at 2.68–3.16 Å, 6 Mo at 2.80–3.17 Å